## Crystal structures (computed, machine-learned potential, ±4 kJ/mol per atom)

### CO2
Space group Cc (No. 9), 48 atoms in the conventional cell
Cell: a = 10.363 Å, b = 7.809 Å, c = 8.131 Å, β = 120.78 °
C ×4 at 0.2217 0.1036 0.1661; neighbours 3 O at 1.18–1.36 Å
C ×4 at 0.1045 0.6453 0.9015; neighbours 3 O at 1.18–1.38 Å
C ×4 at 0.6611 0.8540 0.9718; neighbours 3 O at 1.18–1.37 Å
C ×4 at 0.0325 0.8952 0.9834; neighbours 3 O at 1.18–1.36 Å
O ×4 at 0.2497 0.2677 0.1391; neighbours 2 C at 1.36 Å
O ×4 at 0.6466 0.2961 0.0053; neighbours 2 C at 1.35–1.38 Å
O ×4 at 0.6793 0.0207 0.0306; neighbours 2 C at 1.35–1.37 Å
O ×4 at 0.0776 0.0598 0.0362; neighbours 2 C at 1.36 Å
O ×4 at 0.3094 0.0226 0.2994; neighbours 1 C at 1.18 Å
O ×4 at 0.0261 0.6375 0.7339; neighbours 1 C at 1.18 Å
O ×4 at 0.5900 0.7983 0.8159; neighbours 1 C at 1.18 Å
O ×4 at 0.9058 0.8545 0.9196; neighbours 1 C at 1.18 Å
Volume 35.3 Å³ per formula unit, formation energy -338 kJ/mol

### CuTh2P3O12
Space group C2/c (No. 15), 72 atoms in the conventional cell
Cell: a = 21.796 Å, b = 6.722 Å, c = 7.033 Å, β = 107.53 °
Th ×8 at 0.3602 0.3538 0.3442; neighbours 9 O at 2.27–3.28 Å
Cu ×4 at 0.5000 0.0000 0.0000; neighbours 2 O at 1.84 Å
P ×4 at 0.5000 0.3588 0.7500; neighbours 4 O at 1.51–1.55 Å
P ×8 at 0.1807 0.3176 0.1937; neighbours 4 O at 1.51–1.56 Å
O ×8 at 0.4482 0.4860 0.7915; neighbours 1 P at 1.51 Å, 2 Th at 2.32–3.28 Å
O ×8 at 0.4638 0.2234 0.5736; neighbours 1 P at 1.55 Å, 1 Cu at 1.84 Å, 1 Th at 2.51 Å
O ×8 at 0.1713 0.1852 0.3618; neighbours 1 P at 1.54 Å, 2 Th at 2.38–2.63 Å
O ×8 at 0.1441 0.4878 0.6786; neighbours 1 P at 1.52 Å, 1 Th at 2.30 Å
O ×8 at 0.1516 0.8150 0.5063; neighbours 1 P at 1.56 Å, 2 Th at 2.41–2.51 Å
O ×8 at 0.2512 0.6451 0.7197; neighbours 1 P at 1.51 Å, 1 Th at 2.27 Å
Volume 245.6 Å³ per formula unit, formation energy -5281 kJ/mol

### Er6I7
Space group C2/m (No. 12), 26 atoms in the conventional cell
Cell: a = 21.613 Å, b = 3.948 Å, c = 12.082 Å, β = 123.33 °
Er ×4 at 0.3707 0.5000 0.4477; neighbours 4 I at 2.96–3.19 Å
Er ×4 at 0.6843 0.0000 0.3753; neighbours 3 I at 3.16–3.21 Å
Er ×4 at 0.2361 0.0000 0.1938; neighbours 5 I at 3.01–3.68 Å
I ×4 at 0.8893 0.5000 0.9386; neighbours 3 Er at 3.01–3.21 Å
I ×4 at 0.3336 0.5000 0.1605; neighbours 4 Er at 3.07–3.68 Å
I ×4 at 0.4521 0.5000 0.7400; neighbours 3 Er at 2.96–3.16 Å
I ×2 at 0.5000 0.0000 0.5000; neighbours 4 Er at 3.19 Å
Volume 430.7 Å³ per formula unit, formation energy -1358 kJ/mol